Ternary oxides from SiO2 and oxides of the 3d metals (calculated, ±11 kJ/mol)

| element | reaction | reaction energy per formula unit formed (kJ/mol) |
| --- | --- | --- |
| Mn | 2 MnO + SiO2 -> Mn2SiO4 | -53 |
| Co | 2 CoO + SiO2 -> Co2SiO4 | -36 |
| Ni | 2 NiO + SiO2 -> Ni2SiO4 | -23 |
| Zn | 2 ZnO + SiO2 -> Zn2SiO4 | -31 |

Ternary oxides from SiO2 and oxides of the alkaline earth metals (±13 kJ/mol)

element,reaction,energy per formula unit of product (kJ/mol)
Ca,CaO + 2 SiO2 ⟶ CaSi2O5,-45
Sr,SrO + 2 SiO2 ⟶ SrSi2O5,-48
Ba,BaO + 2 SiO2 ⟶ BaSi2O5,-169

Ternary oxides from SiO2 and oxides of the alkaline earth metals (±8 kJ/mol)

element  reaction             reaction energy per formula unit formed (kJ/mol)
Mg       MgO + SiO2 ⟶ MgSiO3  −33
Ca       CaO + SiO2 ⟶ CaSiO3  −90
Sr       SrO + SiO2 ⟶ SrSiO3  −132
Ba       BaO + SiO2 ⟶ BaSiO3  −158

Ternary oxides from As2O5 and oxides of the 3d metals (±0.18 eV)

element  reaction                  reaction energy per formula unit formed (eV)  change in volume (%)
Mn       2 MnO + As2O5 = Mn2As2O7  -2.43                                         8.5
Co       2 CoO + As2O5 = Co2As2O7  -1.81                                         -1.9
Ni       2 NiO + As2O5 = Ni2As2O7  -1.40                                         3.6
Cu       2 CuO + As2O5 = Cu2As2O7  -1.14                                         7.9
Zn       2 ZnO + As2O5 = Zn2As2O7  -1.47                                         1.5

Ternary oxides from As2O5 and oxides of the alkaline earth metals (±20 kJ/mol)

- Mg: reaction 3 MgO + As2O5 = Mg3As2O8, energy per formula unit of product -267 kJ/mol, change in volume 3.5 %
- Ca: reaction 3 CaO + As2O5 = Ca3As2O8, energy per formula unit of product -476 kJ/mol, change in volume 8.2 %
- Sr: reaction 3 SrO + As2O5 = Sr3As2O8, energy per formula unit of product -643 kJ/mol, change in volume -4.1 %
- Ba: reaction 3 BaO + As2O5 = Ba3As2O8, energy per formula unit of product -773 kJ/mol, change in volume -3.8 %

Ternary oxides from As2O5 and oxides of the 3d metals

| element | reaction | reaction energy per formula unit formed (kJ/mol) |
| --- | --- | --- |
| Co | 3 CoO + As2O5 → Co3As2O8 | -232 |
| Ni | 3 NiO + As2O5 → Ni3As2O8 | -202 |
| Cu | 3 CuO + As2O5 → Cu3As2O8 | -155 |
| Zn | 3 ZnO + As2O5 → Zn3As2O8 | -174 |